## Relaxed crystal structures (computed, ±1.2 kcal/mol per atom)

Ba2CoUO6
Space group Fm-3m (No. 225), 40 atoms in the conventional cell
Cell: a = 8.344 Å
Ba ×8 at 0.7500 0.2500 0.7500; neighbours 12 O at 2.95 Å
U ×4 at 0.0000 0.5000 0.5000; neighbours 6 O at 2.07 Å
Co ×4 at 0.0000 0.0000 0.5000; neighbours 6 O at 2.10 Å
O ×24 at 0.5000 0.7516 0.5000; neighbours 1 U at 2.07 Å, 1 Co at 2.10 Å, 4 Ba at 2.95 Å
Volume 145.2 Å³ per formula unit, formation energy -697 kcal/mol

Sr2V2OF10
Space group Cmce (No. 64), 120 atoms in the conventional cell
Cell: a = 7.810 Å, b = 19.488 Å, c = 10.630 Å
Sr ×8 at 0.0000 0.1150 0.9622; neighbours 8 F at 2.38–2.59 Å
Sr ×8 at 0.2500 0.2866 0.7500; neighbours 10 F at 2.46–2.92 Å
V ×8 at 0.0000 0.1722 0.5697; neighbours 1 O at 1.55 Å, 5 F at 1.85–2.16 Å
V ×8 at 0.2500 0.4708 0.7500; neighbours 6 F at 1.86–2.01 Å
O ×8 at 0.0000 0.0935 0.5476; neighbours 1 V at 1.55 Å
F ×8 at 0.0000 0.2809 0.6092; neighbours 1 V at 2.16 Å, 3 Sr at 2.46–2.56 Å
F ×8 at 0.0000 0.2985 0.9015; neighbours 1 V at 1.88 Å, 2 Sr at 2.54 Å
F ×8 at 0.0000 0.4671 0.7924; neighbours 2 V at 2.01 Å
F ×8 at 0.0000 0.1753 0.7455; neighbours 1 V at 1.87 Å, 3 Sr at 2.59–2.92 Å
F ×16 at 0.3034 0.0353 0.6266; neighbours 1 V at 1.86 Å, 1 Sr at 2.38 Å
F ×16 at 0.2053 0.3947 0.6353; neighbours 1 V at 1.95 Å, 2 Sr at 2.45 Å
F ×16 at 0.2323 0.1888 0.5805; neighbours 1 V at 1.85 Å, 2 Sr at 2.58–2.63 Å
Volume 202.3 Å³ per formula unit, formation energy -1201 kcal/mol

ZrIrAs
Space group F-43m (No. 216), 12 atoms in the conventional cell
Cell: a = 6.035 Å
Zr ×4 at 0.0000 0.5000 0.5000; neighbours 4 As at 2.61 Å, 6 Ir at 3.02 Å, 12 Zr at 4.27 Å
As ×4 at 0.2500 0.2500 0.2500; neighbours 4 Ir at 2.61 Å, 4 Zr at 2.61 Å
Ir ×4 at 0.5000 0.5000 0.5000; neighbours 4 As at 2.61 Å, 6 Zr at 3.02 Å
Volume 55.0 Å³ per formula unit, formation energy -29 kcal/mol

Cu2Cr3NbS8
Space group P-1 (No. 2), 28 atoms in the conventional cell
Cell: a = 3.453 Å, b = 11.348 Å, c = 12.103 Å, α = 90.53 °, β = 93.23 °, γ = 96.35 °
Nb ×2 at 0.7247 0.1438 0.6999; neighbours 6 S at 2.29–2.60 Å
Cr ×2 at 0.7813 0.1127 0.0713; neighbours 6 S at 2.35–2.50 Å
Cr ×2 at 0.2047 0.3882 0.5680; neighbours 6 S at 2.37–2.52 Å
Cr ×2 at 0.3312 0.3561 0.2005; neighbours 6 S at 2.35–2.62 Å
Cu ×2 at 0.3001 0.1636 0.3669; neighbours 4 S at 2.28–2.37 Å
Cu ×2 at 0.6207 0.4055 0.9455; neighbours 5 S at 2.27–2.85 Å
S ×2 at 0.0991 0.0158 0.6195; neighbours 2 Nb at 2.29–2.60 Å, 1 Cu at 2.34 Å
S ×2 at 0.8695 0.4772 0.1297; neighbours 3 Cu at 2.32–2.44 Å, 2 Cr at 2.35–2.39 Å
S ×2 at 0.7413 0.0319 0.8821; neighbours 3 Cr at 2.40–2.50 Å, 1 Nb at 2.56 Å
S ×2 at 0.2494 0.4711 0.3848; neighbours 4 Cr at 2.37–2.62 Å
S ×2 at 0.8062 0.2142 0.2455; neighbours 2 Cu at 2.31–2.37 Å, 3 Cr at 2.38–2.47 Å
S ×2 at 0.2409 0.2890 0.7527; neighbours 2 Nb at 2.35–2.57 Å, 1 Cr at 2.52 Å, 1 Cu at 2.85 Å
S ×2 at 0.3201 0.2464 0.0302; neighbours 1 Cu at 2.27 Å, 3 Cr at 2.35–2.39 Å
S ×2 at 0.6336 0.2486 0.5209; neighbours 1 Cu at 2.28 Å, 2 Cr at 2.37–2.43 Å, 1 Nb at 2.50 Å
Volume 235.3 Å³ per formula unit, formation energy -231 kcal/mol